Crystal structures (computed, machine-learned potential, ±0.07 eV per atom)

### UCrCo
Space group Imma (No. 74), 12 atoms in the conventional cell
Cell: a = 4.544 Å, b = 5.175 Å, c = 7.529 Å
U ×4 at 0.0000 0.2500 0.1407
Cr ×4 at 0.2500 0.7500 0.2500
Co ×4 at 0.5000 0.5000 0.0000
Volume 44.3 Å³ per formula unit, formation energy -0.05 eV per formula unit

### Na4MgZnP2SO12
Space group P1 (No. 1), 126 atoms in the conventional cell
Cell: a = 8.887 Å, b = 8.895 Å, c = 21.115 Å, α = 89.63 °, β = 89.76 °, γ = 60.44 °
Na: neighbours 6 to 9 O at 2.34–3.05 Å
Mg: neighbours 6 O at 1.97–2.23 Å
Zn: neighbours 5 to 6 O at 1.96–2.27 Å
P: neighbours 4 O at 1.52–1.55 Å
S: neighbours 4 O at 1.46–1.48 Å
O: neighbours 0 to 1 P at 1.52–1.55 Å, 0 to 1 Mg at 1.97–2.23 Å, 1 to 3 Na at 2.34–3.05 Å, 0 to 1 S at 1.46–1.48 Å, 0 to 1 Zn at 1.96–2.27 Å
Volume 242.0 Å³ per formula unit, formation energy -50.71 eV per formula unit